Relaxed crystal structures (calculated, ±1.2 kcal/mol per atom)

Li4Ni3Fe2TiP6O24
Space group P1 (No. 1), 40 atoms in the conventional cell
Cell: a = 8.336 Å, b = 8.364 Å, c = 8.471 Å, α = 119.21 °, β = 91.10 °, γ = 118.66 °
Li ×1 at 0.8518 0.1046 0.3646; neighbours 5 O at 1.97–2.19 Å
Li ×1 at 0.0726 0.8767 0.6090; neighbours 4 O at 1.91–2.21 Å
Li ×1 at 0.7348 0.4941 0.8992; neighbours 4 O at 1.97–2.14 Å
Li ×1 at 0.3877 0.1956 0.2843; neighbours 4 O at 1.97–2.33 Å
Ti ×1 at 0.1610 0.7073 0.8504; neighbours 6 O at 1.81–2.10 Å
Fe ×1 at 0.0153 0.0418 0.0118; neighbours 5 O at 2.04–2.43 Å
Fe ×1 at 0.4929 0.9865 0.4980; neighbours 6 O at 2.06–2.25 Å
Ni ×1 at 0.8430 0.2923 0.1460; neighbours 6 O at 1.99–2.11 Å
Ni ×1 at 0.6468 0.7113 0.3490; neighbours 6 O at 2.02–2.24 Å
Ni ×1 at 0.3586 0.2882 0.6535; neighbours 6 O at 1.97–2.34 Å
P ×1 at 0.4396 0.2085 0.9699; neighbours 4 O at 1.50–1.61 Å
P ×1 at 0.0376 0.7981 0.2427; neighbours 4 O at 1.51–1.58 Å
P ×1 at 0.7570 0.4720 0.5389; neighbours 4 O at 1.51–1.57 Å
P ×1 at 0.2588 0.5129 0.4518; neighbours 4 O at 1.52–1.56 Å
P ×1 at 0.9583 0.2015 0.7500; neighbours 4 O at 1.51–1.55 Å
P ×1 at 0.5666 0.7870 0.0360; neighbours 4 O at 1.50–1.54 Å
O ×1 at 0.7571 0.6309 0.4994; neighbours 1 P at 1.52 Å, 1 Ni at 2.07 Å, 1 Li at 2.21 Å
O ×1 at 0.4408 0.4084 0.1131; neighbours 1 P at 1.51 Å, 1 Ni at 2.03 Å
O ×1 at 0.1103 0.3642 0.2520; neighbours 1 P at 1.53 Å, 1 Ni at 2.06 Å, 1 Fe at 2.14 Å
O ×1 at 0.8997 0.8698 0.2976; neighbours 1 P at 1.52 Å, 1 Li at 2.00 Å, 1 Ni at 2.08 Å
O ×1 at 0.1826 0.6263 0.6085; neighbours 1 P at 1.56 Å, 1 Ti at 1.86 Å
O ×1 at 0.4427 0.7091 0.4753; neighbours 1 P at 1.53 Å, 1 Ni at 2.02 Å, 1 Fe at 2.06 Å
O ×1 at 0.8988 0.1512 0.8957; neighbours 1 P at 1.51 Å, 1 Ni at 2.06 Å, 1 Fe at 2.11 Å
O ×1 at 0.7823 0.0705 0.5744; neighbours 1 P at 1.53 Å, 1 Li at 1.99 Å, 1 Fe at 2.15 Å, 1 Ni at 2.24 Å
O ×1 at 0.5648 0.1836 0.0737; neighbours 1 P at 1.50 Å, 1 Ni at 1.99 Å, 1 Li at 2.33 Å
O ×1 at 0.5481 0.8260 0.2289; neighbours 1 P at 1.53 Å, 1 Ni at 2.08 Å, 1 Li at 2.19 Å, 1 Fe at 2.20 Å
O ×1 at 0.2200 0.0010 0.8899; neighbours 1 P at 1.61 Å, 1 Fe at 2.09 Å, 1 Ti at 2.10 Å, 1 Li at 2.12 Å
O ×1 at 0.9190 0.5486 0.1249; neighbours 1 P at 1.51 Å, 1 Ni at 2.03 Å, 1 Li at 2.14 Å
O ×1 at 0.0472 0.4478 0.8301; neighbours 1 P at 1.55 Å, 1 Ti at 1.81 Å
O ×1 at 0.7684 0.9818 0.0805; neighbours 1 P at 1.54 Å, 1 Fe at 2.04 Å, 1 Li at 2.04 Å, 1 Ni at 2.11 Å
O ×1 at 0.4866 0.1975 0.7901; neighbours 1 P at 1.55 Å, 1 Li at 2.01 Å, 1 Ni at 2.15 Å, 1 Fe at 2.25 Å
O ×1 at 0.4026 0.7855 0.9460; neighbours 1 P at 1.54 Å, 1 Ti at 1.82 Å
O ×1 at 0.2054 0.9099 0.4212; neighbours 1 P at 1.55 Å, 1 Li at 2.01 Å, 1 Fe at 2.15 Å, 1 Ni at 2.34 Å
O ×1 at 0.1337 0.8829 0.1167; neighbours 1 P at 1.58 Å, 1 Li at 2.07 Å, 1 Ti at 2.10 Å, 1 Fe at 2.43 Å
O ×1 at 0.5572 0.2880 0.5188; neighbours 1 P at 1.56 Å, 1 Li at 1.97 Å, 1 Ni at 2.03 Å, 1 Fe at 2.22 Å
O ×1 at 0.8292 0.3439 0.4036; neighbours 1 P at 1.51 Å, 1 Li at 1.97 Å, 1 Ni at 2.02 Å
O ×1 at 0.1116 0.1558 0.6996; neighbours 1 P at 1.51 Å, 1 Li at 1.91 Å, 1 Ni at 1.97 Å
O ×1 at 0.8859 0.6179 0.7539; neighbours 1 P at 1.57 Å, 1 Ti at 2.04 Å, 1 Li at 2.06 Å
O ×1 at 0.5525 0.5782 0.8934; neighbours 1 P at 1.50 Å, 1 Li at 1.97 Å, 1 Ni at 1.98 Å
O ×1 at 0.2940 0.3657 0.4810; neighbours 1 P at 1.52 Å, 1 Ni at 2.02 Å, 1 Li at 2.05 Å
Volume 427.0 Å³ per formula unit, formation energy -2148 kcal/mol

KYSiS4
Space group P2_1 (No. 4), 14 atoms in the conventional cell
Cell: a = 6.353 Å, b = 6.541 Å, c = 8.477 Å, β = 107.72 °
K ×2 at 0.7695 0.9779 0.5646; neighbours 8 S at 3.17–3.53 Å
Y ×2 at 0.2694 0.4990 0.9492; neighbours 7 S at 2.76–2.93 Å
Si ×2 at 0.7193 0.4621 0.8224; neighbours 4 S at 2.09–2.12 Å
S ×2 at 0.9160 0.4621 0.6647; neighbours 1 Si at 2.09 Å, 1 Y at 2.76 Å, 3 K at 3.19–3.53 Å
S ×2 at 0.4775 0.2281 0.7764; neighbours 1 Si at 2.12 Å, 2 Y at 2.82–2.87 Å, 2 K at 3.28–3.37 Å
S ×2 at 0.5205 0.7284 0.7947; neighbours 1 Si at 2.12 Å, 2 Y at 2.79 Å, 2 K at 3.29–3.46 Å
S ×2 at 0.0799 0.9094 0.9312; neighbours 1 Si at 2.12 Å, 2 Y at 2.77–2.93 Å, 1 K at 3.17 Å
Volume 167.8 Å³ per formula unit, formation energy -270 kcal/mol

YWN3
Space group Cmcm (No. 63), 20 atoms in the conventional cell
Cell: a = 3.437 Å, b = 13.048 Å, c = 6.001 Å
Y ×4 at 0.5000 0.8153 0.7500; neighbours 7 N at 2.37–2.46 Å
W ×4 at 0.0000 0.9299 0.2500; neighbours 4 N at 1.82–1.93 Å
N ×8 at 0.0000 0.8402 0.4825; neighbours 1 W at 1.82 Å, 3 Y at 2.37–2.46 Å
N ×4 at 0.5000 0.9979 0.2500; neighbours 2 W at 1.93 Å, 1 Y at 2.44 Å
Volume 67.3 Å³ per formula unit, formation energy -113 kcal/mol

Ba2NdBiO6
Space group C2/m (No. 12), 20 atoms in the conventional cell
Cell: a = 10.568 Å, b = 6.106 Å, c = 6.170 Å, β = 125.30 °
Ba ×4 at 0.7516 0.0000 0.7569; neighbours 12 O at 2.71–3.47 Å
Nd ×2 at 0.0000 0.0000 0.5000; neighbours 6 O at 2.30 Å
Bi ×2 at 0.0000 0.5000 0.0000; neighbours 6 O at 2.09 Å
O ×4 at 0.2628 0.0000 0.6956; neighbours 1 Bi at 2.09 Å, 1 Nd at 2.30 Å, 4 Ba at 2.71–3.47 Å
O ×8 at 0.5365 0.7598 0.8003; neighbours 1 Bi at 2.09 Å, 1 Nd at 2.30 Å, 4 Ba at 2.82–3.34 Å
Volume 162.4 Å³ per formula unit, formation energy -615 kcal/mol

NaSrCeNbO6
Space group F-43m (No. 216), 40 atoms in the conventional cell
Cell: a = 8.337 Å
Na ×4 at 0.5000 0.5000 0.0000; neighbours 12 O at 2.95 Å
Sr ×4 at 0.5000 0.5000 0.5000; neighbours 12 O at 2.95 Å
Ce ×4 at 0.7500 0.7500 0.2500; neighbours 6 O at 2.20 Å
Nb ×4 at 0.7500 0.2500 0.2500; neighbours 6 O at 1.97 Å
O ×24 at 0.0134 0.7500 0.2500; neighbours 1 Nb at 1.97 Å, 1 Ce at 2.20 Å, 2 Sr at 2.95 Å, 2 Na at 2.95 Å
Volume 144.8 Å³ per formula unit, formation energy -701 kcal/mol
Same arrangement of atoms: KLaDyFeO6, SrNiTbEuO6, NaSrFeBiO6, KNiLaSbO6

Ca5Ni17Ge8
Space group Amm2 (No. 38), 60 atoms in the conventional cell
Cell: a = 4.004 Å, b = 25.104 Å, c = 8.938 Å
Ca ×4 at 0.5000 0.3945 0.2130; neighbours 9 Ni at 2.99–3.27 Å, 7 Ge at 3.18–3.38 Å, 4 Ca at 3.85–4.00 Å
Ca ×4 at 0.0000 0.3061 0.4837; neighbours 10 Ni at 2.81–3.37 Å, 6 Ge at 3.30–3.48 Å, 4 Ca at 3.85–4.00 Å
Ca ×2 at 0.0000 0.5000 0.7187; neighbours 12 Ni at 2.80–3.28 Å, 6 Ge at 3.10–3.21 Å, 2 Ca at 4.00 Å
Ni ×4 at 0.5000 0.3342 0.7160; neighbours 4 Ge at 2.36–3.00 Å, 6 Ni at 2.43–2.47 Å, 2 Ca at 2.97 Å
Ni ×4 at 0.5000 0.3016 0.9731; neighbours 6 Ni at 2.44–3.01 Å, 4 Ge at 2.45–2.73 Å, 3 Ca at 3.17–3.37 Å
Ni ×4 at 0.5000 0.4152 0.8666; neighbours 4 Ge at 2.37–2.63 Å, 6 Ni at 2.44–3.01 Å, 3 Ca at 3.14–3.21 Å
Ni ×4 at 0.0000 0.4364 0.4473; neighbours 3 Ge at 2.33–2.36 Å, 3 Ni at 2.55–2.57 Å, 4 Ca at 2.90–3.29 Å
Ni ×4 at 0.0000 0.3889 0.6995; neighbours 3 Ge at 2.36–2.39 Å, 6 Ni at 2.43–2.75 Å, 2 Ca at 2.80–2.84 Å
Ni ×4 at 0.0000 0.2855 0.8025; neighbours 3 Ge at 2.34–2.41 Å, 7 Ni at 2.47–3.07 Å, 2 Ca at 2.81–2.90 Å
Ni ×4 at 0.0000 0.2990 0.1438; neighbours 3 Ge at 2.33 Å, 4 Ni at 2.52–3.07 Å, 4 Ca at 3.00–3.18 Å
Ni ×4 at 0.0000 0.4511 0.0229; neighbours 4 Ge at 2.32–2.43 Å, 3 Ni at 2.45–2.60 Å, 3 Ca at 2.98 Å
Ni ×2 at 0.5000 0.5000 0.4278; neighbours 4 Ge at 2.50–2.51 Å, 4 Ni at 2.57 Å, 4 Ca at 3.27 Å
Ge ×4 at 0.5000 0.4148 0.5722; neighbours 7 Ni at 2.36–2.63 Å, 5 Ca at 3.21–3.48 Å
Ge ×4 at 0.5000 0.2402 0.7212; neighbours 7 Ni at 2.34–2.73 Å, 5 Ca at 3.30–3.38 Å
Ge ×4 at 0.0000 0.3621 0.9526; neighbours 10 Ni at 2.32–3.00 Å, 2 Ca at 3.18 Å
Ge ×2 at 0.5000 0.0000 0.4829; neighbours 6 Ni at 2.37 Å, 4 Ca at 3.10–3.35 Å
Ge ×2 at 0.0000 0.0000 0.7577; neighbours 6 Ni at 2.33–2.51 Å, 4 Ca at 3.34 Å
Volume 449.2 Å³ per formula unit, formation energy -309 kcal/mol

CaV5O7
Space group Cmcm (No. 63), 52 atoms in the conventional cell
Cell: a = 3.016 Å, b = 9.924 Å, c = 17.718 Å
Ca ×4 at 0.0000 0.2901 0.7500; neighbours 8 O at 2.29–2.78 Å
V ×8 at 0.5000 0.2752 0.5728; neighbours 6 O at 2.02–2.17 Å
V ×4 at 0.5000 0.0000 0.5000; neighbours 6 O at 2.12 Å
V ×8 at 0.5000 0.4601 0.1504; neighbours 6 O at 1.92–2.19 Å
O ×4 at 0.5000 0.4638 0.7500; neighbours 2 V at 1.92 Å, 2 Ca at 2.29 Å
O ×8 at 0.0000 0.1333 0.9613; neighbours 6 V at 2.12–2.19 Å
O ×8 at 0.5000 0.1708 0.8293; neighbours 3 V at 2.02 Å, 2 Ca at 2.38 Å
O ×8 at 0.0000 0.4117 0.8911; neighbours 5 V at 2.11–2.13 Å, 1 Ca at 2.78 Å
Volume 132.6 Å³ per formula unit, formation energy -742 kcal/mol

Dy4Fe28BC
Space group Cmmm (No. 65), 136 atoms in the conventional cell
Cell: a = 12.279 Å, b = 12.333 Å, c = 11.844 Å
Dy ×4 at 0.2321 0.5000 0.5000; neighbours 16 Fe at 2.99–3.20 Å, 2 B at 3.24 Å, 2 Dy at 3.74 Å
Dy ×4 at 0.5000 0.2596 0.0000; neighbours 16 Fe at 2.96–3.23 Å, 2 Dy at 3.66 Å
Dy ×4 at 0.5000 0.6440 0.5000; neighbours 1 B at 2.84 Å, 16 Fe at 3.03–3.34 Å, 3 Dy at 3.55–3.74 Å
Dy ×4 at 0.8558 0.5000 0.0000; neighbours 1 C at 2.77 Å, 16 Fe at 3.00–3.35 Å, 3 Dy at 3.54–3.66 Å
Fe ×8 at 0.1838 0.5000 0.2528; neighbours 12 Fe at 2.60–2.74 Å, 2 Dy at 2.99–3.03 Å
Fe ×8 at 0.5000 0.3175 0.7562; neighbours 12 Fe at 2.61–2.77 Å, 2 Dy at 2.97–3.07 Å
Fe ×16 at 0.6049 0.8292 0.3722; neighbours 1 B at 2.06 Å, 10 Fe at 2.44–3.03 Å, 2 Dy at 3.03 Å
Fe ×16 at 0.6691 0.3953 0.8785; neighbours 1 C at 1.99 Å, 10 Fe at 2.45–2.88 Å, 2 Dy at 3.00–3.03 Å
Fe ×4 at 0.5000 0.5000 0.1073; neighbours 2 C at 2.04 Å, 9 Fe at 2.45–2.77 Å, 2 Dy at 3.23 Å
Fe ×4 at 0.5000 0.0000 0.6160; neighbours 2 B at 2.07 Å, 9 Fe at 2.47–2.75 Å, 2 Dy at 3.16 Å
Fe ×16 at 0.3029 0.3395 0.3243; neighbours 10 Fe at 2.35–2.62 Å, 2 Dy at 3.00–3.20 Å
Fe ×16 at 0.6616 0.1972 0.8264; neighbours 10 Fe at 2.36–2.62 Å, 2 Dy at 2.96–3.19 Å
Fe ×4 at 0.2500 0.2500 0.5000; neighbours 8 Fe at 2.44–2.53 Å, 4 Dy at 3.09–3.34 Å
Fe ×4 at 0.2500 0.7500 0.0000; neighbours 8 Fe at 2.41–2.50 Å, 4 Dy at 3.07–3.35 Å
Fe ×8 at 0.4028 0.5000 0.2961; neighbours 9 Fe at 2.35–2.74 Å, 3 Dy at 3.20–3.23 Å
Fe ×8 at 0.5000 0.0971 0.8008; neighbours 9 Fe at 2.36–2.77 Å, 3 Dy at 3.10–3.18 Å
B ×4 at 0.5000 0.8745 0.5000; neighbours 6 Fe at 2.06 Å, 3 Dy at 2.84–3.24 Å
C ×4 at 0.6299 0.5000 0.0000; neighbours 6 Fe at 1.99–2.04 Å, 1 Dy at 2.77 Å
Volume 448.4 Å³ per formula unit, formation energy -43 kcal/mol